## Polymorphs of Mn2P4O13 (computed, machine-learned potential, ±7 meV/atom)

a) C2/c, 244.6 Å³ per formula unit, relative energy 0 meV/atom; a = 12.853 Å, b = 6.130 Å, c = 13.249 Å, β = 110.4 °
   Mn: 5 O at 1.88–2.06 Å
   P: 4 O at 1.47–1.59 Å
   O: 1 to 2 P at 1.47–1.59 Å, 0 to 1 Mn at 1.88–2.06 Å
b) P2_1/c, 228.0 Å³ per formula unit, relative energy 1 meV/atom; a = 8.308 Å, b = 8.794 Å, c = 13.140 Å, β = 108.2 °
   Mn: 6 O at 1.86–2.32 Å
   P: 4 O at 1.47–1.61 Å
   O: 1 to 2 P at 1.47–1.61 Å, 0 to 2 Mn at 1.86–2.32 Å
c) C222_1, 218.3 Å³ per formula unit, relative energy 31 meV/atom; a = 6.859 Å, b = 15.540 Å, c = 8.193 Å
   Mn: 6 O at 1.86–2.41 Å
   P: 4 O at 1.48–1.63 Å
   O: 1 to 2 P at 1.48–1.63 Å, 0 to 2 Mn at 1.86–2.41 Å

---

## Polymorphs of Mn2PO5 (±1.2 kcal/mol)

a) C2/c, 88.6 Å³ per formula unit, energy above the lowest 1.0 kcal/mol; a = 13.012 Å, b = 6.636 Å, c = 9.653 Å, β = 121.8 °
   Mn: 6 O at 1.86–2.41 Å
   P: 4 O at 1.52–1.54 Å
   O: 0 to 1 P at 1.52–1.54 Å, 2 to 4 Mn at 1.86–2.41 Å
b) P-1, 87.5 Å³ per formula unit, energy above the lowest 0.0 kcal/mol; a = 6.050 Å, b = 7.255 Å, c = 8.404 Å, α = 74.3 °, β = 88.4 °, γ = 80.5 °
   Mn: 6 O at 1.88–2.62 Å
   P: 4 O at 1.52–1.56 Å
   O: 0 to 1 P at 1.52–1.56 Å, 2 to 4 Mn at 1.88–2.62 Å
c) Pnnm, 103.4 Å³ per formula unit, energy above the lowest 2.7 kcal/mol; a = 8.388 Å, b = 8.439 Å, c = 5.842 Å
   Mn: 5 to 6 O at 1.84–2.41 Å, 0 to 1 Mn at 2.76 Å
   P: 4 O at 1.52–1.60 Å
   O: 0 to 1 P at 1.52–1.60 Å, 2 to 3 Mn at 1.84–2.41 Å
d) C2/c, 90.6 Å³ per formula unit, energy above the lowest 4.0 kcal/mol; a = 7.972 Å, b = 7.538 Å, c = 7.025 Å, β = 120.8 °
   Mn: 6 O at 1.90–2.23 Å, 2 Mn at 2.74 Å
   P: 4 O at 1.52–1.55 Å
   O: 2 to 4 Mn at 1.90–2.23 Å, 0 to 1 P at 1.52–1.55 Å
e) P-1, 92.3 Å³ per formula unit, energy above the lowest 8.1 kcal/mol; a = 4.972 Å, b = 6.401 Å, c = 6.735 Å, α = 111.4 °, β = 99.9 °, γ = 104.6 °
   Mn: 5 to 6 O at 1.89–2.33 Å
   P: 4 O at 1.53–1.55 Å
   O: 0 to 1 P at 1.53–1.55 Å, 1 to 4 Mn at 1.89–2.33 Å
f) P2_1/c, 83.1 Å³ per formula unit, energy above the lowest 8.5 kcal/mol; a = 8.534 Å, b = 6.306 Å, c = 6.346 Å, β = 103.1 °
   Mn: 6 to 7 O at 1.87–2.63 Å
   P: 4 O at 1.51–1.56 Å
   O: 0 to 1 P at 1.51–1.56 Å, 2 to 4 Mn at 1.87–2.63 Å
g) Pnma, 94.3 Å³ per formula unit, energy above the lowest 1.5 kcal/mol; a = 8.047 Å, b = 6.097 Å, c = 7.685 Å
   Mn: 5 to 6 O at 1.89–2.58 Å
   P: 4 O at 1.50–1.55 Å
   O: 0 to 1 P at 1.50–1.55 Å, 1 to 3 Mn at 1.89–2.58 Å
h) Pnma, 92.9 Å³ per formula unit, energy above the lowest 1.0 kcal/mol; a = 7.593 Å, b = 6.308 Å, c = 7.760 Å
   Mn: 5 to 6 O at 1.92–2.40 Å
   P: 4 O at 1.50–1.55 Å
   O: 0 to 1 P at 1.50–1.55 Å, 1 to 4 Mn at 1.92–2.40 Å

---

## Polymorphs of Mn2RuN3 (±4 kJ/mol)

1) Cmc2_1, 64.9 Å³ per formula unit, energy above the lowest 0.0 kJ/mol; a = 9.349 Å, b = 5.285 Å, c = 5.258 Å
   Mn (0.153, 0.670, 0.029): 4 N at 1.92–1.94 Å, 1 Ru at 2.77 Å
   Ru (0.000, 0.136, 0.936): 4 N at 1.93–2.01 Å, 2 Mn at 2.77 Å
   N (0.178, 0.668, 0.392): 3 Mn at 1.92–1.94 Å, 1 Ru at 1.98 Å
   N (0.000, 0.208, 0.311): 2 Ru at 1.93–2.01 Å, 2 Mn at 1.94 Å
2) C2/c, 60.1 Å³ per formula unit, energy above the lowest 86.4 kJ/mol; a = 5.207 Å, b = 10.775 Å, c = 8.571 Å, β = 90.7 °
   Mn (0.783, 0.281, 0.841): 5 N at 1.85–2.07 Å, 3 Mn at 2.66–2.76 Å
   Mn (0.801, 0.136, 0.590): 5 N at 1.92–2.12 Å, 1 Ru at 2.57 Å, 2 Mn at 2.66–2.73 Å
   Ru (0.334, 0.008, 0.635): 4 N at 1.96–2.14 Å, 1 Mn at 2.57 Å, 1 Ru at 2.61 Å
   N (0.500, 0.166, 0.750): 4 Mn at 2.07–2.12 Å, 2 Ru at 2.14 Å
   N (0.859, 0.327, 0.621): 4 Mn at 1.95–2.09 Å, 1 Ru at 1.96 Å
   N (0.646, 0.358, 0.015): 3 Mn at 1.85–1.98 Å, 1 Ru at 2.02 Å
   N (0.000, 0.044, 0.750): 2 Mn at 1.97 Å, 2 Ru at 2.05 Å

---

## Polymorphs of Mn2Sb2O7 (±7 kJ/mol)

a) Fd-3m, 128.7 Å³ per formula unit, relative energy 9.0 kJ/mol
   Mn: 8 O at 2.19–2.50 Å
   Sb: 6 O at 1.95 Å
   O: 2 to 4 Mn at 2.19–2.50 Å, 0 to 2 Sb at 1.95 Å
b) P3_121, 128.8 Å³ per formula unit, relative energy 0.0 kJ/mol
   Mn: 6 to 7 O at 1.96–2.59 Å
   Sb: 6 O at 1.93–1.99 Å
   O: 1 to 2 Sb at 1.93–1.99 Å, 1 to 3 Mn at 1.96–2.59 Å